# Relaxed crystal structures (computed, ±0.03 eV/atom)

### Ni3Mn2TiP6O24
Space group P1 (No. 1), 36 atoms in the conventional cell
Cell: a = 8.063 Å, b = 8.080 Å, c = 8.440 Å, α = 94.27 °, β = 116.94 °, γ = 116.64 °
Ti ×1 at 0.2987 0.8613 0.1571
Mn ×1 at 0.0008 0.0024 0.9991
Mn ×1 at 0.0079 0.5046 0.5082
Ni ×1 at 0.6930 0.1305 0.8347
Ni ×1 at 0.2918 0.3669 0.6565
Ni ×1 at 0.7099 0.6357 0.3388
P ×1 at 0.7933 0.5400 0.7531
P ×1 at 0.2067 0.9405 0.4687
P ×1 at 0.4688 0.2504 0.0255
P ×1 at 0.5284 0.7571 0.9628
P ×1 at 0.7836 0.0544 0.5309
P ×1 at 0.2177 0.4543 0.2536
O ×1 at 0.3381 0.3181 0.8946
O ×1 at 0.5796 0.5205 0.6889
O ×1 at 0.7012 0.9166 0.9295
O ×1 at 0.1924 0.1035 0.5360
O ×1 at 0.4471 0.8521 0.0501
O ×1 at 0.3224 0.6113 0.7705
O ×1 at 0.8256 0.0677 0.7320
O ×1 at 0.9571 0.2564 0.5472
O ×1 at 0.8241 0.3864 0.8304
O ×1 at 0.1667 0.4567 0.4084
O ×1 at 0.9815 0.7524 0.9147
O ×1 at 0.4093 0.9404 0.6018
O ×1 at 0.5617 0.0272 0.3918
O ×1 at 0.0413 0.2489 0.0946
O ×1 at 0.8428 0.5459 0.5936
O ×1 at 0.1974 0.6151 0.1758
O ×1 at 0.0145 0.7291 0.4331
O ×1 at 0.1608 0.9286 0.2663
O ×1 at 0.6715 0.4061 0.2269
O ×1 at 0.5668 0.1619 0.9614
O ×1 at 0.7966 0.8840 0.4724
O ×1 at 0.3012 0.0914 0.0677
O ×1 at 0.4418 0.4903 0.3217
O ×1 at 0.6583 0.6913 0.1016
Volume 410.7 Å³ per formula unit, formation energy -2.151 eV/atom

### Ni3Mn2WP6O24
Space group P1 (No. 1), 36 atoms in the conventional cell
Cell: a = 8.296 Å, b = 8.349 Å, c = 8.464 Å, α = 118.47 °, β = 91.13 °, γ = 118.86 °
Mn ×1 at 0.9900 0.0076 0.0152
Mn ×1 at 0.4973 0.0042 0.5017
Ni ×1 at 0.6370 0.7096 0.3537
Ni ×1 at 0.8609 0.2954 0.1488
Ni ×1 at 0.3601 0.2890 0.6473
P ×1 at 0.5521 0.7949 0.7417
P ×1 at 0.2530 0.4885 0.0480
P ×1 at 0.9437 0.2051 0.4569
P ×1 at 0.0488 0.7911 0.5315
P ×1 at 0.7447 0.4972 0.9635
P ×1 at 0.4676 0.2070 0.2503
W ×1 at 0.1427 0.7118 0.8552
O ×1 at 0.3051 0.3616 0.8918
O ×1 at 0.1029 0.1815 0.4937
O ×1 at 0.5110 0.5769 0.6783
O ×1 at 0.7460 0.9794 0.8968
O ×1 at 0.3817 0.8052 0.8237
O ×1 at 0.5273 0.8306 0.5828
O ×1 at 0.0904 0.3287 0.0838
O ×1 at 0.4096 0.6943 0.2323
O ×1 at 0.0077 0.5695 0.3953
O ×1 at 0.7475 0.0573 0.4675
O ×1 at 0.0879 0.8403 0.7428
O ×1 at 0.8411 0.4076 0.0164
O ×1 at 0.1708 0.5880 0.9733
O ×1 at 0.9133 0.1683 0.2595
O ×1 at 0.2522 0.9628 0.5435
O ×1 at 0.0062 0.4459 0.6201
O ×1 at 0.5903 0.3125 0.7695
O ×1 at 0.9087 0.6684 0.9214
O ×1 at 0.4696 0.1716 0.4145
O ×1 at 0.6107 0.1726 0.1574
O ×1 at 0.2565 0.0032 0.0939
O ×1 at 0.4751 0.4073 0.3008
O ×1 at 0.8931 0.8272 0.5126
O ×1 at 0.6976 0.6382 0.1146
Volume 426.9 Å³ per formula unit, formation energy -2.125 eV/atom

# Relaxed crystal structures (±3 kJ/mol per atom)

### Ni2Mn3Te3O16
Space group P1 (No. 1), 24 atoms in the conventional cell
Cell: a = 5.932 Å, b = 5.950 Å, c = 8.868 Å, α = 90.28 °, β = 90.19 °, γ = 118.43 °
Mn ×1 at 0.1677 0.3373 0.7861; neighbours 6 O at 1.90–2.28 Å
Mn ×1 at 0.8337 0.1692 0.2902; neighbours 6 O at 1.87–2.01 Å
Mn ×1 at 0.3351 0.1691 0.2879; neighbours 6 O at 1.89–2.22 Å
Ni ×1 at 0.3232 0.6486 0.4839; neighbours 6 O at 1.95–2.26 Å
Ni ×1 at 0.6561 0.3114 0.0198; neighbours 6 O at 1.98–2.23 Å
Te ×1 at 0.6657 0.8357 0.7862; neighbours 6 O at 1.88–1.98 Å
Te ×1 at 0.1683 0.8359 0.7883; neighbours 6 O at 1.88–1.97 Å
Te ×1 at 0.8333 0.6670 0.2873; neighbours 6 O at 1.91–1.98 Å
O ×1 at 0.6801 0.8364 0.4017; neighbours 1 Te at 1.93 Å, 1 Ni at 2.01 Å, 1 Mn at 2.01 Å
O ×1 at 0.4753 0.9624 0.6610; neighbours 2 Te at 1.97 Å, 1 Ni at 2.26 Å
O ×1 at 0.3595 0.7144 0.9153; neighbours 2 Te at 1.96 Å, 1 Mn at 2.28 Å
O ×1 at 0.9799 0.9637 0.6662; neighbours 2 Te at 1.95 Å, 1 Mn at 2.22 Å
O ×1 at 0.9652 0.9795 0.1734; neighbours 1 Te at 1.93 Å, 2 Mn at 1.95–2.18 Å
O ×1 at 0.1538 0.8314 0.3921; neighbours 1 Te at 1.91 Å, 1 Ni at 1.97 Å, 1 Mn at 2.00 Å
O ×1 at 0.4864 0.5264 0.6784; neighbours 1 Te at 1.88 Å, 1 Mn at 1.94 Å, 1 Ni at 2.26 Å
O ×1 at 0.0439 0.5302 0.6768; neighbours 1 Te at 1.88 Å, 1 Mn at 1.90 Å, 1 Ni at 2.26 Å
O ×1 at 0.8453 0.6868 0.9018; neighbours 2 Te at 1.97 Å, 1 Ni at 2.23 Å
O ×1 at 0.1524 0.3077 0.3941; neighbours 2 Mn at 1.90 Å, 1 Ni at 1.95 Å
O ×1 at 0.9575 0.4706 0.1633; neighbours 1 Mn at 1.95 Å, 1 Te at 1.98 Å, 1 Ni at 2.02 Å
O ×1 at 0.5264 0.4853 0.1667; neighbours 1 Te at 1.93 Å, 1 Mn at 1.99 Å, 1 Ni at 2.03 Å
O ×1 at 0.7079 0.3595 0.4087; neighbours 2 Mn at 1.93–2.22 Å, 1 Te at 1.95 Å
O ×1 at 0.8339 0.1535 0.8854; neighbours 1 Te at 1.88 Å, 1 Mn at 1.96 Å, 1 Ni at 2.09 Å
O ×1 at 0.5288 0.0472 0.1787; neighbours 2 Mn at 1.87–1.89 Å, 1 Ni at 1.98 Å
O ×1 at 0.3103 0.1505 0.8917; neighbours 1 Te at 1.88 Å, 1 Mn at 1.93 Å, 1 Ni at 2.13 Å
Volume 275.3 Å³ per formula unit, formation energy −2984 kJ/mol

### NiMnTi2O6
Space group R3 (No. 146), 30 atoms in the conventional cell
Cell: a = 5.069 Å, c = 13.934 Å
Ti ×3 at 0.6667 0.3333 0.1887; neighbours 6 O at 1.87–2.09 Å
Ti ×3 at 0.0000 0.0000 0.1465; neighbours 6 O at 1.87–2.08 Å
Mn ×3 at 0.3333 0.6667 0.0255; neighbours 6 O at 2.09–2.24 Å
Ni ×3 at 0.3333 0.6667 0.3151; neighbours 6 O at 2.05–2.11 Å
O ×9 at 0.9488 0.6488 0.0862; neighbours 2 Ti at 1.87–2.09 Å, 1 Mn at 2.09 Å, 1 Ni at 2.11 Å
O ×9 at 0.6960 0.6829 0.2441; neighbours 2 Ti at 1.87–2.08 Å, 1 Ni at 2.05 Å, 1 Mn at 2.24 Å
Volume 103.4 Å³ per formula unit, formation energy −2580 kJ/mol
Same arrangement of atoms: MgZnTi2O6, ZnMnTi2O6, MgMnTi2O6

### NiMn2V3O8
Space group P-1 (No. 2), 14 atoms in the conventional cell
Cell: a = 5.925 Å, b = 5.961 Å, c = 5.970 Å, α = 119.05 °, β = 91.23 °, γ = 119.18 °
Mn ×2 at 0.3797 0.2557 0.1283; neighbours 4 O at 2.01–2.03 Å
V ×1 at 0.0000 0.5000 0.5000; neighbours 6 O at 1.99–2.07 Å
V ×1 at 0.0000 0.0000 0.5000; neighbours 6 O at 1.97–2.06 Å
V ×1 at 0.5000 0.0000 0.5000; neighbours 6 O at 1.89–2.00 Å
Ni ×1 at 0.0000 0.5000 0.0000; neighbours 6 O at 2.05–2.09 Å
O ×2 at 0.7539 0.0183 0.2842; neighbours 3 V at 2.00–2.07 Å, 1 Mn at 2.03 Å
O ×2 at 0.7433 0.0152 0.7268; neighbours 2 V at 1.89–2.06 Å, 1 Mn at 2.03 Å, 1 Ni at 2.09 Å
O ×2 at 0.7509 0.4628 0.7173; neighbours 2 V at 1.99 Å, 1 Mn at 2.01 Å, 1 Ni at 2.07 Å
O ×2 at 0.2077 0.4602 0.7278; neighbours 2 V at 1.97 Å, 1 Mn at 2.01 Å, 1 Ni at 2.05 Å
Volume 151.4 Å³ per formula unit, formation energy −3052 kJ/mol